Polymorphs of Ba3YIr2O9 (computed, from a machine-learned potential, ±7 meV/atom)

A) P6_3/mmc, 215.4 Å³ per formula unit, energy above the lowest 0 meV/atom; a = 5.855 Å, c = 14.511 Å
   Ba: 12 O at 2.90–3.05 Å
   Y: 6 O at 2.19 Å
   Ir: 6 O at 1.95–2.03 Å, 1 Ir at 2.49 Å
   O: 1 to 2 Ir at 1.95–2.03 Å, 4 Ba at 2.90–3.05 Å, 0 to 1 Y at 2.19 Å
B) P6_3mc, 215.5 Å³ per formula unit, energy above the lowest 82 meV/atom; a = 5.832 Å, c = 14.636 Å
   Ba: 12 O at 2.70–3.27 Å
   Y: 6 O at 2.13–2.27 Å
   Ir: 6 O at 1.94–2.01 Å
   O: 1 to 2 Ir at 1.94–2.01 Å, 0 to 1 Y at 2.13–2.27 Å, 4 Ba at 2.70–3.27 Å